## Relaxed crystal structures (computed, machine-learned potential, ±0.05 eV/atom)

### ScAg
Space group Pm-3m (No. 221), 2 atoms in the conventional cell
Cell: a = 3.399 Å
Sc ×1 at 0.0000 0.0000 0.0000
Ag ×1 at 0.5000 0.5000 0.5000
Volume 39.3 Å³ per formula unit, formation energy -0.243 eV/atom

---

### AgScSe2
Space group P2_12_12_1 (No. 19), 16 atoms in the conventional cell
Cell: a = 3.954 Å, b = 6.721 Å, c = 13.113 Å
Sc ×4 at 0.7786 0.7184 0.1306
Ag ×4 at 0.0188 0.7137 0.3809
Se ×4 at 0.2811 0.9229 0.2257
Se ×4 at 0.2739 0.5288 0.0305
Volume 87.1 Å³ per formula unit, formation energy -1.276 eV/atom

---

### ScAgSi
Space group F-43m (No. 216), 12 atoms in the conventional cell
Cell: a = 6.330 Å
Sc ×4 at 0.5000 0.5000 0.0000
Si ×4 at 0.7500 0.2500 0.2500
Ag ×4 at 0.2500 0.7500 0.7500
Volume 63.4 Å³ per formula unit, formation energy 0.174 eV/atom

---

### ScAgSn
Space group P-62m (No. 189), 9 atoms in the conventional cell
Cell: a = 7.086 Å, c = 4.286 Å
Sc ×3 at 0.0000 0.4319 0.0000
Ag ×3 at 0.0000 0.7529 0.5000
Sn ×2 at 0.6667 0.3333 0.5000
Sn ×1 at 0.0000 0.0000 0.0000
Volume 62.1 Å³ per formula unit, formation energy -0.517 eV/atom

---

### ScAg2Sn
Space group I4/mmm (No. 139), 8 atoms in the conventional cell
Cell: a = 4.360 Å, c = 8.069 Å
Sc ×2 at 0.0000 0.0000 0.0000
Ag ×4 at 0.0000 0.5000 0.7500
Sn ×2 at 0.0000 0.0000 0.5000
Volume 76.7 Å³ per formula unit, formation energy -0.301 eV/atom

---

### Sc2AgSn
Space group Fm-3m (No. 225), 16 atoms in the conventional cell
Cell: a = 6.912 Å
Sc ×8 at 0.2500 0.2500 0.2500
Ag ×4 at 0.5000 0.5000 0.5000
Sn ×4 at 0.5000 0.0000 0.5000
Volume 82.5 Å³ per formula unit, formation energy -0.496 eV/atom